Relaxed crystal structures (computed, ±0.03 eV/atom)

### PdSe2
Space group P-1 (No. 2), 6 atoms in the conventional cell
Cell: a = 4.607 Å, b = 4.607 Å, c = 16.390 Å, α = 88.27 °, β = 82.01 °, γ = 79.86 °
Pd ×1 at 0.0000 0.5000 0.0000; neighbours 4 Se at 2.44 Å
Pd ×1 at 0.5000 0.0000 0.0000; neighbours 4 Se at 2.44 Å
Se ×2 at 0.6517 0.2958 0.1027; neighbours 1 Se at 2.40 Å, 2 Pd at 2.44 Å
Se ×2 at 0.2466 0.7008 0.1026; neighbours 1 Se at 2.40 Å, 2 Pd at 2.44 Å
Volume 169.6 Å³ per formula unit, formation energy -0.192 eV/atom

---

### PdSe
Space group P4_2/m (No. 84), 16 atoms in the conventional cell
Cell: a = 6.698 Å, c = 6.899 Å
Pd ×4 at 0.5314 0.7409 0.0000; neighbours 4 Se at 2.44 Å
Pd ×2 at 0.5000 0.0000 0.5000; neighbours 4 Se at 2.42 Å
Pd ×2 at 0.0000 0.0000 0.7500; neighbours 4 Se at 2.44 Å
Se ×8 at 0.1941 0.3076 0.7710; neighbours 4 Pd at 2.42–2.45 Å
Volume 38.7 Å³ per formula unit, formation energy -0.388 eV/atom

---

### Pd3Ta2Se8
Space group Pbam (No. 55), 26 atoms in the conventional cell
Cell: a = 10.630 Å, b = 15.093 Å, c = 3.543 Å
Ta ×4 at 0.7160 0.3831 0.5000; neighbours 6 Se at 2.54–2.61 Å, 2 Pd at 2.90 Å
Pd ×4 at 0.8804 0.2846 0.0000; neighbours 5 Se at 2.46–2.60 Å, 2 Ta at 2.90 Å
Pd ×2 at 0.5000 0.5000 0.0000; neighbours 4 Se at 2.42–2.45 Å
Se ×4 at 0.9559 0.3853 0.5000; neighbours 2 Pd at 2.47 Å, 1 Ta at 2.55 Å
Se ×4 at 0.7514 0.2166 0.5000; neighbours 2 Pd at 2.46 Å, 1 Ta at 2.54 Å
Se ×4 at 0.5449 0.3430 0.0000; neighbours 2 Pd at 2.42–2.60 Å, 2 Ta at 2.61 Å
Se ×4 at 0.7695 0.0096 0.0000; neighbours 1 Pd at 2.45 Å, 2 Ta at 2.61 Å
Volume 284.2 Å³ per formula unit, formation energy -0.699 eV/atom

---

### PdTeSe
Space group P3m1 (No. 156), 3 atoms in the conventional cell
Cell: a = 3.885 Å, c = 4.910 Å
Te ×1 at 0.3333 0.6667 0.7245; neighbours 3 Pd at 2.65 Å
Pd ×1 at 0.6667 0.3333 0.0106; neighbours 3 Se at 2.57 Å, 3 Te at 2.65 Å
Se ×1 at 0.0000 0.0000 0.2649; neighbours 3 Pd at 2.57 Å
Volume 64.2 Å³ per formula unit, formation energy -0.341 eV/atom
Same arrangement of atoms: PtTeSe